## As fluorides (computed, ±0.7 kcal/mol per atom of the compound)

compound  F per As  formation energy per As (kcal/mol)  formation energy per F (kcal/mol)
AsF3      3.00      -208                                -69
AsF5      5.00      -305                                -61

AsF3 + F2 → AsF5: -97 ± 3 kcal/mol, or -49 per F